Relaxed crystal structure (calculated, ±0.03 eV per atom)

MgMn3VO8
Space group R-3m (No. 166), 39 atoms in the conventional cell
Cell: a = 5.719 Å, c = 14.638 Å
Mg ×3 at 0.0000 0.0000 0.5000; neighbours 6 O at 2.11 Å
Mn ×9 at 0.6667 0.8333 0.3333; neighbours 6 O at 1.91 Å
V ×3 at 0.6667 0.3333 0.3333; neighbours 6 O at 2.02 Å
O ×6 at 0.3333 0.6667 0.3996; neighbours 3 Mn at 1.91 Å
O ×18 at 0.3172 0.1586 0.4043; neighbours 2 Mn at 1.92 Å, 1 V at 2.02 Å, 1 Mg at 2.11 Å
Volume 138.2 Å³ per formula unit, formation energy -28.22 eV per formula unit
Same arrangement of atoms: MgCo3NiO8, LiCo3FeO8, MgCo3TiO8, LiCo3NiO8

* * *

Relaxed crystal structures (±0.03 eV/atom)

MgMn3V2O10
Space group P-1 (No. 2), 16 atoms in the conventional cell
Cell: a = 5.023 Å, b = 5.341 Å, c = 7.623 Å, α = 109.53 °, β = 101.33 °, γ = 101.26 °
Mg ×1 at 0.5000 0.5000 0.5000; neighbours 6 O at 2.05–2.08 Å
Mn ×1 at 0.0000 0.5000 0.0000; neighbours 6 O at 2.12–2.22 Å
Mn ×2 at 0.6916 0.8973 0.8981; neighbours 6 O at 1.82–1.99 Å
V ×2 at 0.0904 0.7409 0.6799; neighbours 6 O at 1.71–2.12 Å
O ×2 at 0.0429 0.0780 0.8624; neighbours 3 Mn at 1.95–2.22 Å, 1 V at 1.96 Å
O ×2 at 0.3416 0.7511 0.9416; neighbours 3 Mn at 1.92–2.18 Å, 1 V at 2.12 Å
O ×2 at 0.1264 0.3419 0.5457; neighbours 2 V at 1.71–2.09 Å, 1 Mg at 2.05 Å
O ×2 at 0.2245 0.4265 0.2350; neighbours 2 Mn at 1.86–2.12 Å, 1 V at 1.99 Å, 1 Mg at 2.08 Å
O ×2 at 0.4620 0.8715 0.6716; neighbours 1 Mn at 1.82 Å, 1 V at 1.88 Å, 1 Mg at 2.05 Å
Volume 181.3 Å³ per formula unit, formation energy -2.219 eV/atom

MgMnV4O12
Space group P1 (No. 1), 18 atoms in the conventional cell
Cell: a = 4.971 Å, b = 5.408 Å, c = 7.215 Å, α = 85.16 °, β = 87.96 °, γ = 87.92 °
Mg ×1 at 0.5165 0.8772 0.6842; neighbours 6 O at 1.98–2.31 Å
Mn ×1 at 0.9830 0.5946 0.2995; neighbours 6 O at 1.87–2.25 Å, 1 V at 2.69 Å
V ×1 at 0.9840 0.0242 0.9776; neighbours 6 O at 1.63–2.33 Å
V ×1 at 0.5009 0.4533 0.5206; neighbours 6 O at 1.66–2.25 Å
V ×1 at 0.0167 0.0062 0.4811; neighbours 6 O at 1.80–2.13 Å, 1 Mn at 2.69 Å
V ×1 at 0.4935 0.5079 0.0129; neighbours 6 O at 1.69–2.21 Å
O ×1 at 0.7116 0.7537 0.4349; neighbours 1 Mn at 1.87 Å, 2 V at 2.01–2.13 Å, 1 Mg at 2.16 Å
O ×1 at 0.8903 0.9742 0.7190; neighbours 2 V at 1.80–1.98 Å, 1 Mg at 1.98 Å
O ×1 at 0.6875 0.1591 0.0276; neighbours 2 V at 1.66–2.08 Å
O ×1 at 0.8252 0.3017 0.4037; neighbours 1 Mn at 1.88 Å, 2 V at 1.88–1.98 Å
O ×1 at 0.1837 0.2555 0.9355; neighbours 2 V at 1.63–2.21 Å
O ×1 at 0.6081 0.4561 0.7353; neighbours 2 V at 1.66–2.10 Å, 1 Mg at 2.31 Å
O ×1 at 0.3444 0.4651 0.2314; neighbours 2 V at 1.72–2.25 Å, 1 Mn at 1.97 Å
O ×1 at 0.7892 0.6396 0.0456; neighbours 2 V at 1.69–2.33 Å, 1 Mn at 2.09 Å
O ×1 at 0.2336 0.6696 0.5402; neighbours 2 V at 1.75–2.10 Å, 1 Mg at 2.18 Å, 1 Mn at 2.25 Å
O ×1 at 0.3113 0.7595 0.9166; neighbours 2 V at 1.72–2.19 Å, 1 Mg at 2.00 Å
O ×1 at 0.0888 0.9300 0.2328; neighbours 2 V at 1.89–1.95 Å, 1 Mn at 1.92 Å
O ×1 at 0.3317 0.1592 0.5413; neighbours 2 V at 1.82–1.88 Å, 1 Mg at 1.98 Å
Volume 193.0 Å³ per formula unit, formation energy -2.322 eV/atom

MgMnV5O12
Space group P1 (No. 1), 19 atoms in the conventional cell
Cell: a = 5.696 Å, b = 6.732 Å, c = 6.789 Å, α = 77.23 °, β = 73.79 °, γ = 74.29 °
Mg ×1 at 0.7504 0.7008 0.2930; neighbours 4 O at 1.99 Å
Mn ×1 at 0.2513 0.9097 0.0895; neighbours 6 O at 2.09–2.19 Å
V ×1 at 0.7548 0.0752 0.9339; neighbours 6 O at 1.84–2.06 Å
V ×1 at 0.6838 0.6117 0.8275; neighbours 5 O at 1.75–2.14 Å
V ×1 at 0.2108 0.8181 0.6207; neighbours 4 O at 1.67–1.79 Å
V ×1 at 0.8131 0.1668 0.3963; neighbours 5 O at 1.65–2.09 Å
V ×1 at 0.2916 0.3730 0.1841; neighbours 4 O at 1.69–1.80 Å
O ×1 at 0.6553 0.7921 0.0202; neighbours 2 V at 1.92–2.05 Å, 1 Mg at 1.99 Å, 1 Mn at 2.17 Å
O ×1 at 0.7899 0.3441 0.9087; neighbours 2 V at 1.75–1.84 Å
O ×1 at 0.1160 0.9633 0.8184; neighbours 2 V at 1.71–1.98 Å, 1 Mn at 2.11 Å
O ×1 at 0.5361 0.6932 0.5826; neighbours 2 V at 1.79–1.98 Å, 1 Mg at 2.00 Å
O ×1 at 0.7054 0.0972 0.6468; neighbours 2 V at 1.65–2.01 Å
O ×1 at 0.0170 0.6597 0.6535; neighbours 2 V at 1.67–2.00 Å
O ×1 at 0.9628 0.4103 0.3099; neighbours 2 V at 1.80–1.95 Å, 1 Mg at 2.00 Å
O ×1 at 0.1782 0.9941 0.3966; neighbours 2 V at 1.73–2.09 Å, 1 Mn at 2.18 Å
O ×1 at 0.4913 0.3381 0.3384; neighbours 2 V at 1.69–1.97 Å
O ×1 at 0.8450 0.9790 0.2187; neighbours 2 V at 1.87–2.06 Å, 1 Mg at 2.01 Å, 1 Mn at 2.19 Å
O ×1 at 0.3166 0.6022 0.0182; neighbours 2 V at 1.71–2.14 Å, 1 Mn at 2.14 Å
O ×1 at 0.3803 0.1845 0.0301; neighbours 2 V at 1.70–2.03 Å, 1 Mn at 2.09 Å
Volume 237.6 Å³ per formula unit, formation energy -2.442 eV/atom